## Crystal structures (computed, from a machine-learned potential, ±0.05 eV per atom)

### Rb3Bi2I9
Space group P2_1/c (No. 14), 56 atoms in the conventional cell
Cell: a = 19.961 Å, b = 8.652 Å, c = 14.103 Å, β = 91.81 °
Rb ×4 at 0.7621 0.4192 0.4972; neighbours 9 I at 3.62–4.52 Å
Rb ×4 at 0.4327 0.4062 0.1879; neighbours 9 I at 3.61–4.23 Å
Rb ×4 at 0.9122 0.5913 0.1534; neighbours 8 I at 3.60–3.90 Å
Bi ×4 at 0.1576 0.4943 0.1705; neighbours 6 I at 2.95–3.23 Å
Bi ×4 at 0.6569 0.4888 0.1645; neighbours 6 I at 2.94–3.25 Å
I ×4 at 0.7127 0.0203 0.4544; neighbours 2 Bi at 3.19 Å, 2 Rb at 3.61–3.64 Å
I ×4 at 0.3942 0.0007 0.1418; neighbours 1 Bi at 2.95 Å, 3 Rb at 3.65–4.23 Å
I ×4 at 0.9463 0.9973 0.1854; neighbours 1 Bi at 2.95 Å, 3 Rb at 3.60–4.52 Å
I ×4 at 0.4529 0.1852 0.4140; neighbours 1 Bi at 2.96 Å, 3 Rb at 3.65–3.98 Å
I ×4 at 0.9216 0.1921 0.4627; neighbours 1 Bi at 2.96 Å, 3 Rb at 3.65–3.85 Å
I ×4 at 0.1122 0.2022 0.0817; neighbours 1 Bi at 2.95 Å, 3 Rb at 3.70–3.90 Å
I ×4 at 0.5910 0.1913 0.1221; neighbours 1 Bi at 2.94 Å, 3 Rb at 3.68–4.01 Å
I ×4 at 0.7906 0.1880 0.7324; neighbours 2 Bi at 3.20–3.23 Å, 3 Rb at 3.63–3.91 Å
I ×4 at 0.2555 0.1962 0.8129; neighbours 2 Bi at 3.21–3.25 Å, 3 Rb at 3.62–4.10 Å
Volume 608.6 Å³ per formula unit, formation energy -13.84 eV per formula unit

### V5O12
Space group P1 (No. 1), 17 atoms in the conventional cell
Cell: a = 4.877 Å, b = 5.253 Å, c = 7.276 Å, α = 97.72 °, β = 90.40 °, γ = 90.94 °
V ×1 at 0.0224 0.0248 0.0141; neighbours 6 O at 1.64–2.24 Å
V ×1 at 0.4702 0.5027 0.4909; neighbours 6 O at 1.64–2.24 Å
V ×1 at 0.9645 0.9928 0.4798; neighbours 6 O at 1.62–2.24 Å
V ×1 at 0.5266 0.4999 0.0213; neighbours 6 O at 1.62–2.09 Å
V ×1 at 0.9870 0.5883 0.7229; neighbours 6 O at 1.72–2.14 Å
O ×1 at 0.3062 0.7700 0.5839; neighbours 3 V at 1.69–2.24 Å
O ×1 at 0.1089 0.9581 0.2690; neighbours 2 V at 1.68–1.98 Å
O ×1 at 0.3205 0.1459 0.9659; neighbours 2 V at 1.64–2.09 Å
O ×1 at 0.1678 0.3069 0.5911; neighbours 3 V at 1.89–1.98 Å
O ×1 at 0.8283 0.2788 0.0705; neighbours 2 V at 1.66–1.95 Å
O ×1 at 0.3817 0.4750 0.2714; neighbours 2 V at 1.64–1.98 Å
O ×1 at 0.6708 0.4550 0.7623; neighbours 3 V at 1.72–2.24 Å
O ×1 at 0.1712 0.6257 0.9278; neighbours 3 V at 1.72–2.24 Å
O ×1 at 0.8177 0.6460 0.4762; neighbours 3 V at 1.85–2.03 Å
O ×1 at 0.6780 0.7761 0.0753; neighbours 2 V at 1.62–2.20 Å
O ×1 at 0.8976 0.9316 0.7672; neighbours 3 V at 1.85–2.18 Å
O ×1 at 0.6808 0.1409 0.4511; neighbours 2 V at 1.62–2.16 Å
Volume 184.7 Å³ per formula unit, formation energy -39.10 eV per formula unit

### TlNbV2O8
Space group Pnma (No. 62), 48 atoms in the conventional cell
Cell: a = 14.625 Å, b = 5.598 Å, c = 8.840 Å
Nb ×4 at 0.6617 0.2500 0.4991; neighbours 6 O at 1.94–2.00 Å
Tl ×4 at 0.6122 0.2500 0.9386; neighbours 6 O at 2.70–3.09 Å
V ×4 at 0.8445 0.2500 0.7439; neighbours 4 O at 1.61–1.77 Å
V ×4 at 0.4369 0.2500 0.3151; neighbours 4 O at 1.63–1.76 Å
O ×8 at 0.8125 0.9981 0.8465; neighbours 1 V at 1.74 Å, 1 Nb at 1.97 Å
O ×8 at 0.3705 0.9936 0.3510; neighbours 1 V at 1.76 Å, 1 Nb at 1.96 Å, 1 Tl at 2.91 Å
O ×4 at 0.7883 0.2500 0.5663; neighbours 1 V at 1.77 Å, 1 Nb at 1.94 Å
O ×4 at 0.5320 0.2500 0.4285; neighbours 1 V at 1.71 Å, 1 Nb at 2.00 Å
O ×4 at 0.9536 0.2500 0.7173; neighbours 1 V at 1.61 Å, 1 Tl at 2.70 Å
O ×4 at 0.4645 0.2500 0.1367; neighbours 1 V at 1.63 Å, 3 Tl at 2.78–3.09 Å
Volume 180.9 Å³ per formula unit, formation energy -27.92 eV per formula unit

### Mo9Se11
Space group P6_3/m (No. 176), 40 atoms in the conventional cell
Cell: a = 9.352 Å, c = 12.119 Å
Mo ×12 at 0.3562 0.5146 0.9395; neighbours 5 Se at 2.52–2.70 Å, 4 Mo at 2.67–2.80 Å
Mo ×6 at 0.1756 0.4949 0.7500; neighbours 4 Se at 2.53–2.58 Å, 6 Mo at 2.68–2.80 Å
Se ×4 at 0.3333 0.6667 0.1037; neighbours 3 Mo at 2.52 Å
Se ×12 at 0.0383 0.3292 0.9214; neighbours 4 Mo at 2.53–2.60 Å
Se ×6 at 0.9974 0.3629 0.2500; neighbours 4 Mo at 2.56–2.70 Å
Volume 459.0 Å³ per formula unit, formation energy -10.18 eV per formula unit

### CsHg4Ga5Se12
Space group P1 (No. 1), 22 atoms in the conventional cell
Cell: a = 8.867 Å, b = 8.897 Å, c = 8.919 Å, α = 107.23 °, β = 107.86 °, γ = 107.38 °
Cs ×1 at 0.9876 0.9896 0.9896; neighbours 12 Se at 3.67–4.04 Å
Ga ×1 at 0.4837 0.3345 0.9438; neighbours 4 Se at 2.37–2.48 Å
Ga ×1 at 0.9422 0.4910 0.3431; neighbours 4 Se at 2.36–2.47 Å
Ga ×1 at 0.3303 0.9337 0.4805; neighbours 4 Se at 2.36–2.48 Å
Ga ×1 at 0.0183 0.1839 0.5525; neighbours 4 Se at 2.36–2.50 Å
Ga ×1 at 0.5594 0.0270 0.1849; neighbours 4 Se at 2.39–2.49 Å
Hg ×1 at 0.6328 0.7047 0.3959; neighbours 4 Se at 2.60–2.69 Å
Hg ×1 at 0.4025 0.6377 0.7160; neighbours 4 Se at 2.62–2.65 Å
Hg ×1 at 0.7069 0.3911 0.6335; neighbours 4 Se at 2.63 Å
Hg ×1 at 0.1919 0.5651 0.0170; neighbours 4 Se at 2.58–2.73 Å
Se ×1 at 0.7841 0.9344 0.2878; neighbours 2 Ga at 2.41–2.44 Å, 1 Hg at 2.69 Å, 1 Cs at 3.71 Å
Se ×1 at 0.3010 0.8134 0.9293; neighbours 1 Ga at 2.39 Å, 2 Hg at 2.58–2.65 Å, 1 Cs at 3.67 Å
Se ×1 at 0.9242 0.2708 0.7705; neighbours 1 Ga at 2.36 Å, 2 Hg at 2.63–2.65 Å, 1 Cs at 3.67 Å
Se ×1 at 0.0644 0.7000 0.2407; neighbours 2 Ga at 2.41 Å, 1 Hg at 2.73 Å, 1 Cs at 3.96 Å
Se ×1 at 0.2318 0.0795 0.6888; neighbours 3 Ga at 2.47–2.50 Å, 1 Cs at 4.04 Å
Se ×1 at 0.7003 0.2354 0.0811; neighbours 3 Ga at 2.47–2.49 Å, 1 Cs at 3.94 Å
Se ×1 at 0.3723 0.4146 0.1508; neighbours 1 Ga at 2.38 Å, 2 Hg at 2.60 Å, 1 Cs at 3.75 Å
Se ×1 at 0.1455 0.3681 0.4316; neighbours 2 Ga at 2.41 Å, 1 Hg at 2.64 Å, 1 Cs at 3.84 Å
Se ×1 at 0.4241 0.1383 0.3618; neighbours 2 Ga at 2.42 Å, 1 Hg at 2.63 Å, 1 Cs at 3.77 Å
Se ×1 at 0.8861 0.6407 0.5718; neighbours 1 Ga at 2.36 Å, 2 Hg at 2.63 Å, 1 Cs at 3.71 Å
Se ×1 at 0.5626 0.8822 0.6373; neighbours 1 Ga at 2.36 Å, 2 Hg at 2.63 Å, 1 Cs at 3.71 Å
Se ×1 at 0.6427 0.5590 0.8863; neighbours 1 Ga at 2.37 Å, 2 Hg at 2.62 Å, 1 Cs at 3.75 Å
Volume 578.0 Å³ per formula unit, formation energy -15.19 eV per formula unit

### Ag5HgSbO6
Space group P-31c (No. 163), 26 atoms in the conventional cell
Cell: a = 5.899 Å, c = 12.242 Å
Ag ×4 at 0.0000 0.0000 0.8769; neighbours 3 O at 2.26 Å
Ag ×6 at 0.5000 0.5000 0.0000; neighbours 2 O at 2.09 Å
Hg ×2 at 0.6667 0.3333 0.7500; neighbours 6 O at 2.36 Å
Sb ×2 at 0.3333 0.6667 0.7500; neighbours 6 O at 2.00 Å
O ×12 at 0.6036 0.6496 0.8420; neighbours 1 Sb at 2.00 Å, 2 Ag at 2.09–2.26 Å, 1 Hg at 2.36 Å
Volume 184.5 Å³ per formula unit, formation energy -8.14 eV per formula unit

### Li3Mn4FeO8
Space group C2/m (No. 12), 32 atoms in the conventional cell
Cell: a = 10.614 Å, b = 5.824 Å, c = 5.935 Å, β = 123.95 °
Li ×4 at 0.7500 0.2500 0.5000; neighbours 6 O at 2.16–2.20 Å
Li ×2 at 0.5000 0.5000 0.5000; neighbours 6 O at 2.14–2.30 Å
Mn ×2 at 0.5000 0.0000 0.5000; neighbours 6 O at 2.08–2.21 Å
Mn ×2 at 0.0000 0.0000 0.0000; neighbours 6 O at 2.08–2.21 Å
Mn ×4 at 0.7500 0.2500 0.0000; neighbours 6 O at 1.96–2.24 Å
Fe ×2 at 0.5000 0.0000 0.0000; neighbours 6 O at 2.02–2.11 Å
O ×4 at 0.7393 0.0000 0.2118; neighbours 2 Mn at 1.97 Å, 1 Fe at 2.11 Å, 3 Li at 2.20–2.30 Å
O ×8 at 0.5048 0.2428 0.2470; neighbours 1 Fe at 2.02 Å, 3 Mn at 2.08–2.24 Å, 2 Li at 2.14–2.16 Å
O ×4 at 0.7500 0.5000 0.2218; neighbours 4 Mn at 1.96–2.21 Å, 2 Li at 2.20 Å
Volume 152.2 Å³ per formula unit, formation energy -33.11 eV per formula unit

### Dy2Fe17C2
Space group C2/m (No. 12), 42 atoms in the conventional cell
Cell: a = 9.655 Å, b = 8.565 Å, c = 6.488 Å, β = 98.68 °
Dy ×4 at 0.1562 0.5000 0.8381; neighbours 2 C at 2.49 Å, 19 Fe at 3.05–3.34 Å, 1 Dy at 3.93 Å
Fe ×4 at 0.4036 0.5000 0.5959; neighbours 13 Fe at 2.39–2.76 Å, 1 Dy at 3.05 Å
Fe ×4 at 0.8454 0.5000 0.6479; neighbours 9 Fe at 2.47–2.67 Å, 3 Dy at 3.07–3.34 Å
Fe ×8 at 0.0975 0.7532 0.1577; neighbours 1 C at 1.92 Å, 9 Fe at 2.47–2.68 Å, 3 Dy at 3.11–3.27 Å
Fe ×4 at 0.0000 0.7091 0.5000; neighbours 10 Fe at 2.44–2.76 Å, 2 Dy at 3.05 Å
Fe ×8 at 0.8582 0.1424 0.2171; neighbours 1 C at 1.87 Å, 10 Fe at 2.43–2.72 Å, 2 Dy at 3.08–3.15 Å
Fe ×2 at 0.0000 0.0000 0.0000; neighbours 10 Fe at 2.44–2.65 Å, 2 Dy at 3.33 Å
Fe ×4 at 0.2500 0.2500 0.5000; neighbours 10 Fe at 2.43–2.63 Å, 2 Dy at 3.29 Å
C ×4 at 0.7500 0.2500 0.0000; neighbours 4 Fe at 1.87–1.92 Å, 2 Dy at 2.49 Å
Volume 265.2 Å³ per formula unit, formation energy -0.79 eV per formula unit

* * *

## Crystal structures (±0.05 eV/atom)

### Li2VO2F
Space group C2/m (No. 12), 24 atoms in the conventional cell
Cell: a = 12.686 Å, b = 2.880 Å, c = 5.829 Å, β = 103.21 °
Li ×4; neighbours 1 F at 2.06 Å, 5 O at 2.07–2.16 Å
Li ×4; neighbours 4 F at 1.94–2.16 Å, 2 O at 2.03–2.06 Å
V ×4; neighbours 5 O at 1.95–2.03 Å, 1 F at 2.09 Å
O ×4; neighbours 3 V at 2.01–2.03 Å, 3 Li at 2.06–2.16 Å
O ×4; neighbours 2 V at 1.95 Å, 4 Li at 2.03–2.11 Å
F ×2; neighbours 2 V at 2.09 Å, 4 Li at 2.16 Å
F ×2; neighbours 6 Li at 1.94–2.06 Å
Volume 51.8 Å³ per formula unit, formation energy -2.687 eV/atom

### Li6MnV3P6O24
Space group P1 (No. 1), 80 atoms in the conventional cell
Cell: a = 9.593 Å, b = 9.659 Å, c = 9.742 Å, α = 86.28 °, β = 86.54 °, γ = 86.51 °
Li: neighbours 3 to 5 O at 1.82–2.44 Å
Mn: neighbours 6 O at 1.87–2.20 Å
V: neighbours 6 O at 1.83–2.10 Å, 0 to 2 V at 2.81–2.83 Å
P: neighbours 4 O at 1.50–1.59 Å
O: neighbours 1 P at 1.50–1.59 Å, 0 to 1 Mn at 1.87–2.20 Å, 0 to 3 Li at 1.82–2.44 Å, 0 to 2 V at 1.83–2.10 Å
Volume 448.8 Å³ per formula unit, formation energy -2.571 eV/atom

### In5S5Cl
Space group P2_1/m (No. 11), 22 atoms in the conventional cell
Cell: a = 8.879 Å, b = 3.897 Å, c = 14.958 Å, β = 93.71 °
In ×2; neighbours 6 S at 2.60–2.65 Å
In ×2; neighbours 4 S at 2.52–2.56 Å, 2 Cl at 2.78 Å
In ×2; neighbours 5 S at 2.51–3.39 Å, 1 In at 2.72 Å
In ×2; neighbours 3 S at 2.52 Å, 1 In at 2.72 Å
In ×2; neighbours 3 Cl at 3.16–3.30 Å, 5 S at 3.18–3.40 Å
S ×2; neighbours 4 In at 2.52–2.65 Å
S ×2; neighbours 5 In at 2.51–3.39 Å
S ×2; neighbours 5 In at 2.52–3.40 Å
S ×2; neighbours 4 In at 2.55–3.22 Å
S ×2; neighbours 5 In at 2.55–3.18 Å
Cl ×2; neighbours 5 In at 2.78–3.30 Å
Volume 258.2 Å³ per formula unit, formation energy -0.773 eV/atom

### Ba5B4O10F2
Space group C2/c (No. 15), 84 atoms in the conventional cell
Cell: a = 20.583 Å, b = 7.085 Å, c = 8.535 Å, β = 95.03 °
Ba ×4; neighbours 2 F at 2.54 Å, 8 O at 2.79–3.39 Å
Ba ×8; neighbours 7 O at 2.62–3.29 Å, 2 F at 2.62–2.67 Å
Ba ×8; neighbours 8 O at 2.66–3.14 Å, 1 F at 2.87 Å
B ×8; neighbours 3 O at 1.34–1.43 Å
B ×8; neighbours 3 O at 1.35–1.44 Å
O ×8; neighbours 2 B at 1.43 Å, 2 Ba at 2.71–2.77 Å
O ×8; neighbours 1 B at 1.36 Å, 5 Ba at 2.72–3.39 Å
O ×8; neighbours 1 B at 1.36 Å, 3 Ba at 2.62–2.68 Å
O ×8; neighbours 1 B at 1.35 Å, 5 Ba at 2.79–3.14 Å
O ×8; neighbours 1 B at 1.34 Å, 4 Ba at 2.66–3.29 Å
F ×8; neighbours 4 Ba at 2.54–2.87 Å
Volume 309.9 Å³ per formula unit, formation energy -3.261 eV/atom

### H5SbO4F6
Space group P1 (No. 1), 32 atoms in the conventional cell
Cell: a = 6.564 Å, b = 7.744 Å, c = 8.177 Å, α = 110.42 °, β = 95.63 °, γ = 114.13 °
Sb ×1; neighbours 6 F at 1.87–1.89 Å
Sb ×1; neighbours 6 F at 1.87–1.89 Å
H ×1; neighbours 1 O at 0.98 Å
H ×1; neighbours 1 O at 0.98 Å
H ×1; neighbours 1 O at 0.99 Å
H ×1; neighbours 1 O at 0.98 Å
H ×1; neighbours 1 O at 0.98 Å
H ×1; neighbours 1 O at 0.97 Å
H ×1; neighbours 1 O at 0.97 Å
H ×1; neighbours 1 O at 0.97 Å
H ×1
H ×1
O ×1; neighbours 1 H at 0.99 Å, 1 O at 1.44 Å
O ×1; neighbours 1 H at 0.98 Å, 1 O at 1.44 Å
O ×1; neighbours 1 H at 0.98 Å, 1 O at 1.44 Å
O ×1; neighbours 1 H at 0.97 Å, 1 O at 1.44 Å
O ×1; neighbours 1 H at 0.97 Å, 1 O at 1.44 Å
O ×1; neighbours 1 H at 0.97 Å, 1 O at 1.44 Å
O ×1; neighbours 1 H at 0.98 Å, 1 O at 1.44 Å
O ×1; neighbours 1 H at 0.98 Å, 1 O at 1.44 Å
F ×1; neighbours 1 Sb at 1.88 Å
F ×1; neighbours 1 Sb at 1.88 Å
F ×1; neighbours 1 Sb at 1.88 Å
F ×1; neighbours 1 Sb at 1.87 Å
F ×1; neighbours 1 Sb at 1.88 Å
F ×1; neighbours 1 Sb at 1.88 Å
F ×1; neighbours 1 Sb at 1.88 Å
F ×1; neighbours 1 Sb at 1.88 Å
F ×1; neighbours 1 Sb at 1.87 Å
F ×1; neighbours 1 Sb at 1.87 Å
F ×1; neighbours 1 Sb at 1.89 Å
F ×1; neighbours 1 Sb at 1.89 Å
Volume 170.6 Å³ per formula unit, formation energy -1.438 eV/atom

### Mg13Sm3Zn30
Space group P6_3/mmc (No. 194), 92 atoms in the conventional cell
Cell: a = 14.523 Å, c = 8.629 Å
Sm ×6; neighbours 14 Zn at 2.99–3.43 Å, 4 Mg at 3.40 Å, 2 Sm at 4.77 Å
Mg ×12; neighbours 12 Zn at 2.96–3.14 Å, 4 Mg at 3.00–3.18 Å
Mg ×12; neighbours 9 Zn at 2.68–2.95 Å, 2 Mg at 3.00–3.42 Å, 2 Sm at 3.40 Å
Mg ×2; neighbours 8 Zn at 2.83–3.00 Å
Zn ×12; neighbours 6 Zn at 2.49–2.62 Å, 4 Mg at 2.95–3.00 Å, 1 Sm at 3.34 Å
Zn ×12; neighbours 6 Zn at 2.62–2.92 Å, 3 Mg at 2.82 Å, 2 Sm at 2.99–3.10 Å
Zn ×12; neighbours 5 Zn at 2.54–2.62 Å, 6 Mg at 2.86–3.14 Å, 1 Sm at 3.32 Å
Zn ×12; neighbours 6 Zn at 2.62–2.80 Å, 4 Mg at 2.91–3.11 Å, 2 Sm at 3.15 Å
Zn ×4; neighbours 4 Zn at 2.64–2.92 Å, 4 Mg at 2.68–3.00 Å, 3 Sm at 3.43 Å
Zn ×6; neighbours 6 Zn at 2.60–2.69 Å, 6 Mg at 2.98–3.04 Å
Zn ×2; neighbours 6 Zn at 2.66 Å, 6 Mg at 2.96 Å
Volume 788.1 Å³ per formula unit, formation energy -0.209 eV/atom

### MgDySe3
Space group R-3 (No. 148), 30 atoms in the conventional cell
Cell: a = 7.027 Å, c = 17.971 Å
Dy ×6; neighbours 6 Se at 2.79–2.84 Å
Mg ×6; neighbours 6 Se at 2.64–2.79 Å
Se ×18; neighbours 2 Mg at 2.64–2.79 Å, 2 Dy at 2.79–2.84 Å
Volume 128.1 Å³ per formula unit, formation energy -1.434 eV/atom

### Ba2HI2
Space group P-4m2 (No. 115), 5 atoms in the conventional cell
Cell: a = 4.745 Å, c = 7.493 Å
Ba ×2; neighbours 2 H at 2.73 Å, 6 I at 3.55–3.86 Å
H ×1; neighbours 4 Ba at 2.73 Å
I ×2; neighbours 6 Ba at 3.55–3.86 Å
Volume 168.7 Å³ per formula unit, formation energy -1.449 eV/atom